Crystal structures of K2CoSe2O6 (calculated, ±1.7 kcal/mol)

A) C2/m, 160.1 Å³ per formula unit, relative energy 0.0 kcal/mol; a = 9.518 Å, b = 5.495 Å, c = 6.905 Å, β = 117.5 °
   K (0.194, 0.000, 0.583): 9 O at 2.74–3.00 Å
   Co (0.000, 0.000, 0.000): 6 O at 2.13 Å
   Se (0.869, 0.500, 0.108): 3 O at 1.69 Å
   O (0.253, 0.500, 0.776): 1 Se at 1.69 Å, 1 Co at 2.14 Å, 3 K at 2.74–2.99 Å
   O (0.989, 0.258, 0.224): 1 Se at 1.69 Å, 1 Co at 2.13 Å, 3 K at 2.74–3.00 Å
B) R-3m, 160.1 Å³ per formula unit, relative energy 0.0 kcal/mol; a = 5.495 Å, c = 18.367 Å
   K (0.667, 0.333, 0.139): 9 O at 2.74–2.99 Å
   Co (0.667, 0.333, 0.333): 6 O at 2.14 Å
   Se (0.333, 0.667, 0.297): 3 O at 1.69 Å
   O (0.172, 0.344, 0.075): 1 Se at 1.69 Å, 1 Co at 2.14 Å, 3 K at 2.74–2.99 Å


Crystal structures of K2CrTiP3O12 (±12 kJ/mol)

1) P2_13, 232.7 Å³ per formula unit, energy above the lowest 0.0 kJ/mol; a = 9.763 Å
   K: 12 to 15 O at 2.79–3.53 Å
   Ti: 6 O at 1.91–1.94 Å
   Cr: 6 O at 1.97 Å
   P: 4 O at 1.51–1.54 Å
   O: 1 P at 1.51–1.54 Å, 0 to 1 Ti at 1.91–1.94 Å, 1 to 3 K at 2.79–3.53 Å, 0 to 1 Cr at 1.97 Å
2) P1, 233.1 Å³ per formula unit, energy above the lowest 9.0 kJ/mol; a = 9.768 Å, b = 9.770 Å, c = 19.545 Å, α = 90.0 °, β = 90.0 °, γ = 90.0 °
   K: 11 to 15 O at 2.76–3.54 Å
   Ti: 6 O at 1.88–1.97 Å
   Cr: 6 O at 1.94–1.99 Å
   P: 4 O at 1.50–1.56 Å
   O: 1 P at 1.50–1.56 Å, 0 to 1 Cr at 1.94–1.99 Å, 1 to 3 K at 2.76–3.54 Å, 0 to 1 Ti at 1.88–1.97 Å


Crystal structures of K2CuCl2F2 (±5 kJ/mol)

A) Cmce, 136.9 Å³ per formula unit, energy above the lowest 0.0 kJ/mol; a = 14.607 Å, b = 6.123 Å, c = 6.123 Å
   K (0.876, 0.000, 0.500): 4 F at 2.83 Å, 5 Cl at 3.11–3.17 Å
   Cu (0.500, 0.500, 0.000): 2 F at 1.89 Å, 2 Cl at 2.33 Å
   Cl (0.841, 0.000, 0.000): 1 Cu at 2.33 Å, 5 K at 3.11–3.17 Å
   F (0.000, 0.782, 0.218): 1 Cu at 1.89 Å, 4 K at 2.83 Å
B) I4/mmm, 157.5 Å³ per formula unit, energy above the lowest 88.7 kJ/mol; a = 5.052 Å, c = 12.343 Å
   K (0.000, 0.000, 0.350): 1 F at 2.48 Å, 4 Cl at 3.13 Å
   Cu (0.000, 0.000, 0.000): 2 F at 1.85 Å, 4 Cl at 2.53 Å
   Cl (0.000, 0.500, 0.000): 2 Cu at 2.53 Å, 4 K at 3.13 Å
   F (0.000, 0.000, 0.150): 1 Cu at 1.85 Å, 1 K at 2.48 Å


Crystal structures of K2CuCl4O2 (±6 kJ/mol)

1) I4/mmm, 215.1 Å³ per formula unit, energy above the lowest 0.0 kJ/mol
   K: 8 Cl at 3.29 Å
   Cu: 4 Cl at 2.26 Å
   Cl: 1 Cu at 2.26 Å, 4 K at 3.29 Å
   O: 1 O at 1.20 Å

2) Cm, 201.9 Å³ per formula unit, energy above the lowest 433.9 kJ/mol
   K: 2 O at 2.80–3.06 Å, 8 Cl at 3.10–3.54 Å
   Cu: 2 O at 1.81 Å, 4 Cl at 2.23–2.43 Å
   Cl: 1 Cu at 2.23–2.43 Å, 4 K at 3.10–3.54 Å
   O: 1 Cu at 1.81 Å, 2 K at 2.80–3.06 Å

3) P2_1/c, 198.3 Å³ per formula unit, energy above the lowest 100.7 kJ/mol
   K: 2 O at 2.63–2.69 Å, 9 Cl at 3.15–3.95 Å
   Cu: 2 O at 1.90 Å, 2 Cl at 2.30 Å
   Cl: 0 to 1 O at 1.68 Å, 4 to 5 K at 3.15–3.95 Å, 0 to 1 Cu at 2.30 Å
   O: 1 Cl at 1.68 Å, 1 Cu at 1.90 Å, 2 K at 2.63–2.69 Å